Polymorphs of MoRe3 (calculated, machine-learned potential, ±0.6 kcal/mol)

1) I4/mmm, 59.7 Å³ per formula unit, relative energy 1.5 kcal/mol; a = 3.908 Å, c = 7.819 Å
   Re (0.500, 0.000, 0.750): 8 Re at 2.76 Å, 4 Mo at 2.76 Å
   Re (0.000, 0.000, 0.500): 4 Mo at 2.76 Å, 8 Re at 2.76 Å
   Mo (0.000, 0.000, 0.000): 12 Re at 2.76 Å
2) P6_3/mmc, 59.6 Å³ per formula unit, relative energy 0.3 kcal/mol; a = 5.529 Å, c = 4.506 Å
   Re (0.166, 0.332, 0.250): 8 Re at 2.75–2.78 Å, 4 Mo at 2.76 Å
   Mo (0.333, 0.667, 0.750): 12 Re at 2.76 Å
3) P-6m2, 59.7 Å³ per formula unit, relative energy 0.0 kcal/mol; a = 2.758 Å, c = 9.061 Å
   Re (0.000, 0.000, 0.500): 12 Re at 2.72–2.76 Å
   Re (0.667, 0.333, 0.256): 9 Re at 2.72–2.76 Å, 3 Mo at 2.82 Å
   Mo (0.000, 0.000, 0.000): 6 Mo at 2.76 Å, 6 Re at 2.82 Å

* * *

Polymorphs of MoRh (±0.3 kcal/mol)

A) Pmma, 28.7 Å³ per formula unit, relative energy 0.0 kcal/mol
   Mo: 8 Rh at 2.69–2.76 Å, 6 Mo at 2.73–3.83 Å
   Rh: 8 Mo at 2.69–2.76 Å, 4 Rh at 2.73–2.75 Å

B) P-6m2, 28.8 Å³ per formula unit, relative energy 4.9 kcal/mol
   Mo: 6 Rh at 2.71 Å, 6 Mo at 2.75 Å
   Rh: 6 Mo at 2.71 Å, 6 Rh at 2.75 Å

* * *

Polymorphs of MoRu2B4 (±7 meV/atom)

a) P1, 75.2 Å³ per formula unit, relative energy 367 meV/atom; a = 4.053 Å, b = 4.354 Å, c = 4.920 Å, α = 64.7 °, β = 75.5 °, γ = 76.5 °
   B (0.326, 0.154, 0.039): 2 B at 1.74–1.89 Å, 3 Ru at 2.18–2.20 Å, 2 Mo at 2.21–2.36 Å
   B (0.509, 0.782, 0.654): 2 B at 1.70–1.84 Å, 3 Ru at 2.10–2.30 Å, 1 Mo at 2.28 Å
   B (0.513, 0.166, 0.349): 2 B at 1.70–1.89 Å, 3 Ru at 2.08–2.22 Å, 1 Mo at 2.34 Å
   B (0.662, 0.882, 0.924): 2 B at 1.74–1.84 Å, 3 Ru at 2.15–2.28 Å, 2 Mo at 2.25–2.26 Å
   Mo (0.155, 0.672, 0.114): 6 B at 2.21–2.36 Å, 7 Ru at 2.72–3.60 Å
   Ru (0.814, 0.346, 0.918): 6 B at 2.08–2.28 Å, 4 Mo at 2.76–3.60 Å, 3 Ru at 2.85–2.90 Å
   Ru (0.021, 0.999, 0.501): 6 B at 2.13–2.30 Å, 3 Mo at 2.72–2.86 Å, 3 Ru at 2.85–2.90 Å

b) Immm, 64.4 Å³ per formula unit, relative energy 0 meV/atom; a = 2.999 Å, b = 3.288 Å, c = 13.062 Å
   B (0.500, 0.500, 0.353): 2 B at 1.81 Å, 5 Ru at 2.25–2.27 Å, 2 Mo at 2.53 Å
   B (0.000, 0.500, 0.430): 3 B at 1.81–1.83 Å, 2 Ru at 2.19 Å, 4 Mo at 2.41 Å
   Mo (0.500, 0.000, 0.500): 12 B at 2.41–2.53 Å, 4 Ru at 2.80 Å, 4 Mo at 3.00–3.29 Å
   Ru (0.500, 0.500, 0.181): 7 B at 2.19–2.27 Å, 2 Mo at 2.80 Å, 8 Ru at 2.87–3.29 Å

* * *

Polymorphs of MoRuP

A) P-62m, 40.3 Å³ per formula unit, energy above the lowest 39 meV/atom
   Mo: 5 P at 2.45–2.65 Å, 6 Ru at 2.78–2.88 Å, 6 Mo at 3.17–3.84 Å
   P: 3 Ru at 2.26 Å, 6 Mo at 2.65 Å
   P: 3 Mo at 2.45 Å, 6 Ru at 2.48 Å
   Ru: 4 P at 2.26–2.48 Å, 2 Ru at 2.72 Å, 6 Mo at 2.78–2.88 Å

B) Pnma, 40.1 Å³ per formula unit, energy above the lowest 0 meV/atom
   Mo: 5 P at 2.43–2.75 Å, 6 Ru at 2.83–2.86 Å, 6 Mo at 3.05–3.84 Å
   P: 4 Ru at 2.29–2.39 Å, 5 Mo at 2.43–2.75 Å
   Ru: 4 P at 2.29–2.39 Å, 2 Ru at 2.73 Å, 6 Mo at 2.83–2.86 Å

* * *

Polymorphs of MoS3 (±0.6 kcal/mol)

a) P1, 72.2 Å³ per formula unit, relative energy 7.4 kcal/mol
   Mo: 5 S at 2.33–2.41 Å
   S: 1 S at 2.03 Å, 1 Mo at 2.36 Å
   S: 1 S at 2.03 Å, 1 Mo at 2.34 Å
   S: 3 Mo at 2.33–2.41 Å
b) Imm2, 101.2 Å³ per formula unit, relative energy 6.4 kcal/mol
   Mo: 4 S at 2.11–2.30 Å
   S: 2 Mo at 2.30 Å
   S: 1 Mo at 2.11 Å
c) P2_1/m, 94.6 Å³ per formula unit, relative energy 0.0 kcal/mol
   Mo: 5 S at 2.10–2.52 Å
   S: 3 Mo at 2.42–2.52 Å
   S: 1 Mo at 2.10 Å
   S: 1 Mo at 2.12 Å

* * *

Polymorphs of MoSe2 (±1.9 kJ/mol)

a) P-6m2, 131.7 Å³ per formula unit, relative energy 23.5 kJ/mol; a = 3.273 Å, c = 14.204 Å
   Mo (0.333, 0.667, 0.000): 6 Se at 2.52 Å
   Se (0.667, 0.333, 0.117): 3 Mo at 2.52 Å

b) P6_3/mmc, 59.9 Å³ per formula unit, relative energy 0.0 kJ/mol; a = 3.276 Å, c = 12.889 Å
   Mo (0.667, 0.333, 0.750): 6 Se at 2.52 Å
   Se (0.333, 0.667, 0.879): 3 Mo at 2.52 Å

c) P-3m1, 80.1 Å³ per formula unit, relative energy 6.1 kJ/mol; a = 3.275 Å, c = 34.499 Å
   Mo (0.667, 0.333, 0.907): 6 Se at 2.52 Å
   Mo (0.667, 0.333, 0.280): 6 Se at 2.52 Å
   Se (0.333, 0.667, 0.955): 3 Mo at 2.52 Å
   Se (0.333, 0.667, 0.329): 3 Mo at 2.52 Å
   Se (0.667, 0.333, 0.768): 3 Mo at 2.52 Å
   Se (0.667, 0.333, 0.142): 3 Mo at 2.52 Å